Crystal structures (computed, machine-learned potential, ±0.7 kcal/mol per atom)

### Li2CoP2O7
Space group Cmcm (No. 63), 48 atoms in the conventional cell
Cell: a = 12.487 Å, b = 7.330 Å, c = 5.573 Å
Li ×8 at 0.7041 0.5000 0.0000; neighbours 4 O at 1.86–1.94 Å
Co ×4 at 0.5000 0.7429 0.7500; neighbours 5 O at 2.06–2.32 Å
P ×8 at 0.3867 0.8241 0.2500; neighbours 4 O at 1.49–1.65 Å
O ×4 at 0.5000 0.9410 0.2500; neighbours 2 P at 1.65 Å, 1 Co at 2.32 Å
O ×16 at 0.3914 0.7083 0.0234; neighbours 1 P at 1.52 Å, 1 Li at 1.94 Å, 1 Co at 2.06 Å
O ×8 at 0.2000 0.5369 0.7500; neighbours 1 P at 1.49 Å, 2 Li at 1.86 Å
Volume 127.5 Å³ per formula unit, formation energy -660 kcal/mol

---

### Li2CoP2O7
Space group P2_1/c (No. 14), 48 atoms in the conventional cell
Cell: a = 5.006 Å, b = 13.239 Å, c = 9.089 Å, β = 120.57 °
Li ×4 at 0.9242 0.3024 0.1701; neighbours 4 O at 1.88–2.03 Å
Li ×4 at 0.4602 0.6048 0.6366; neighbours 4 O at 1.95–2.16 Å
Co ×4 at 0.5303 0.3397 0.7354; neighbours 5 O at 2.02–2.12 Å
P ×4 at 0.0213 0.4739 0.7223; neighbours 4 O at 1.49–1.63 Å
P ×4 at 0.7702 0.8252 0.5303; neighbours 4 O at 1.51–1.59 Å
O ×4 at 0.8943 0.5769 0.7136; neighbours 1 P at 1.49 Å, 2 Li at 1.88–1.95 Å
O ×4 at 0.7116 0.7733 0.6598; neighbours 1 P at 1.51 Å, 1 Li at 1.96 Å, 1 Co at 2.08 Å
O ×4 at 0.9252 0.2066 0.4554; neighbours 1 P at 1.52 Å, 1 Li at 1.96 Å, 1 Co at 2.06 Å
O ×4 at 0.7672 0.1054 0.1256; neighbours 1 P at 1.53 Å, 1 Co at 2.03 Å, 1 Li at 2.05 Å
O ×4 at 0.5027 0.1889 0.6502; neighbours 1 P at 1.52 Å, 2 Li at 2.03–2.16 Å, 1 Co at 2.12 Å
O ×4 at 0.1933 0.4424 0.9239; neighbours 2 P at 1.59–1.63 Å
O ×4 at 0.2768 0.4674 0.6781; neighbours 1 P at 1.53 Å, 1 Co at 2.02 Å, 1 Li at 2.16 Å
Volume 129.7 Å³ per formula unit, formation energy -667 kcal/mol

---

### LiCoPO4
Space group Pbcn (No. 60), 28 atoms in the conventional cell
Cell: a = 4.252 Å, b = 14.140 Å, c = 4.695 Å
Li ×4 at 0.0000 0.7487 0.2500; neighbours 4 O at 1.92–1.99 Å
Co ×4 at 0.0000 0.5673 0.7500; neighbours 6 O at 1.95–2.39 Å
P ×4 at 0.0000 0.8882 0.7500; neighbours 4 O at 1.53 Å
O ×8 at 0.1877 0.8282 0.9660; neighbours 1 P at 1.54 Å, 2 Li at 1.92–1.99 Å, 1 Co at 2.39 Å
O ×8 at 0.2616 0.5509 0.0874; neighbours 1 P at 1.53 Å, 2 Co at 1.95–2.15 Å
Volume 70.6 Å³ per formula unit, formation energy -364 kcal/mol

---

### LiCoP2O7
Space group Cc (No. 9), 44 atoms in the conventional cell
Cell: a = 15.436 Å, b = 5.047 Å, c = 8.519 Å, β = 117.68 °
Li ×4 at 0.7096 0.2955 0.0890; neighbours 4 O at 1.81–2.19 Å
Co ×4 at 0.9980 0.9417 0.9804; neighbours 4 O at 1.80–1.85 Å
P ×4 at 0.8997 0.3419 0.6797; neighbours 4 O at 1.46–1.63 Å
P ×4 at 0.6034 0.8307 0.8400; neighbours 4 O at 1.46–1.61 Å
O ×4 at 0.9044 0.2009 0.5243; neighbours 1 P at 1.53 Å, 1 Co at 1.80 Å
O ×4 at 0.9011 0.1355 0.8145; neighbours 1 P at 1.54 Å, 1 Co at 1.80 Å
O ×4 at 0.8216 0.4629 0.1283; neighbours 1 P at 1.46 Å, 1 Li at 1.81 Å
O ×4 at 0.5944 0.5822 0.9385; neighbours 1 P at 1.55 Å, 1 Co at 1.83 Å, 1 Li at 2.19 Å
O ×4 at 0.5995 0.7332 0.6643; neighbours 1 P at 1.55 Å, 1 Co at 1.85 Å, 1 Li at 2.08 Å
O ×4 at 0.6874 0.9992 0.4437; neighbours 1 P at 1.46 Å, 1 Li at 1.86 Å
O ×4 at 0.5041 0.9953 0.7837; neighbours 2 P at 1.61–1.63 Å
Volume 146.9 Å³ per formula unit, formation energy -542 kcal/mol